# Crystal structures (computed, from a machine-learned potential, ±5 kJ/mol per atom)

### GdZn2
Space group Imma (No. 74), 12 atoms in the conventional cell
Cell: a = 4.488 Å, b = 7.144 Å, c = 7.595 Å
Gd ×4; neighbours 12 Zn at 3.07–3.24 Å, 8 Gd at 3.61–4.84 Å
Zn ×8; neighbours 4 Zn at 2.58–2.93 Å, 6 Gd at 3.07–3.24 Å
Volume 60.9 Å³ per formula unit, formation energy -110 kJ/mol

### Ge
Space group Im-3m (No. 229), 2 atoms in the conventional cell
Cell: a = 3.326 Å
Ge ×2
Volume 18.4 Å³ per formula unit, formation energy 42 kJ/mol